# Crystal structures (calculated, ±6 kJ/mol per atom)

U2Co2Sn
Space group P4/mbm (No. 127), 10 atoms in the conventional cell
Cell: a = 7.251 Å, c = 3.496 Å
U ×4 at 0.8296 0.3296 0.5000; neighbours 6 Co at 2.68–2.81 Å, 4 Sn at 3.21 Å, 7 U at 3.49–3.80 Å
Co ×4 at 0.8686 0.6314 0.0000; neighbours 6 U at 2.68–2.81 Å, 1 Co at 2.69 Å, 2 Sn at 2.84 Å
Sn ×2 at 0.5000 0.5000 0.0000; neighbours 4 Co at 2.84 Å, 8 U at 3.21 Å
Volume 91.9 Å³ per formula unit, formation energy −155 kJ/mol

Tb2SeO2
Space group P-3m1 (No. 164), 5 atoms in the conventional cell
Cell: a = 3.837 Å, c = 6.794 Å
Tb ×2 at 0.3333 0.6667 0.2893; neighbours 4 O at 2.29 Å, 3 Se at 2.96 Å
Se ×1 at 0.0000 0.0000 0.0000; neighbours 6 Tb at 2.96 Å
O ×2 at 0.3333 0.6667 0.6260; neighbours 4 Tb at 2.29 Å
Volume 86.6 Å³ per formula unit, formation energy −1652 kJ/mol

Sm2Ti2O5
Space group C2/c (No. 15), 36 atoms in the conventional cell
Cell: a = 16.230 Å, b = 5.418 Å, c = 5.398 Å, β = 107.63 °
Sm ×8 at 0.8790 0.2388 0.1555; neighbours 9 O at 2.38–2.99 Å
Ti ×4 at 0.7500 0.2500 0.5000; neighbours 6 O at 1.97–1.99 Å
Ti ×4 at 0.0000 0.2783 0.7500; neighbours 4 O at 1.92–2.02 Å
O ×8 at 0.2333 0.0510 0.6830; neighbours 2 Ti at 1.97 Å, 3 Sm at 2.38–2.74 Å
O ×8 at 0.8768 0.3124 0.6155; neighbours 2 Ti at 1.92–1.99 Å, 4 Sm at 2.44–2.99 Å
O ×4 at 0.0000 0.0000 0.5000; neighbours 2 Ti at 2.02 Å, 4 Sm at 2.60–2.69 Å
Volume 113.1 Å³ per formula unit, formation energy −2765 kJ/mol